Relaxed crystal structures (calculated, ±5 kJ/mol per atom)

### TiFe2In
Space group Fm-3m (No. 225), 16 atoms in the conventional cell
Cell: a = 6.077 Å
Ti ×4 at 0.0000 0.0000 0.0000; neighbours 8 Fe at 2.63 Å, 6 In at 3.04 Å
In ×4 at 0.5000 0.0000 0.0000; neighbours 8 Fe at 2.63 Å, 6 Ti at 3.04 Å
Fe ×8 at 0.2500 0.2500 0.7500; neighbours 4 In at 2.63 Å, 4 Ti at 2.63 Å, 6 Fe at 3.04 Å
Volume 56.1 Å³ per formula unit, formation energy -37 kJ/mol
Same arrangement of atoms: Yb2IrCu, CrRu2Ga, Lu2PdPt, TiMoTc2

### FeIr3
Space group I4/mmm (No. 139), 8 atoms in the conventional cell
Cell: a = 3.790 Å, c = 7.551 Å
Fe ×2 at 0.5000 0.5000 0.5000; neighbours 12 Ir at 2.67 Å
Ir ×4 at 0.5000 0.0000 0.7500; neighbours 4 Fe at 2.67 Å, 8 Ir at 2.67 Å
Ir ×2 at 0.5000 0.5000 0.0000; neighbours 8 Ir at 2.67 Å, 4 Fe at 2.68 Å
Volume 54.2 Å³ per formula unit, formation energy -24 kJ/mol
Same arrangement of atoms: Tm3Np, CaTb3, Pm3Er, MgTl3

### FeIr3
Space group Pm-3m (No. 221), 4 atoms in the conventional cell
Cell: a = 3.788 Å
Fe ×1 at 0.0000 0.0000 0.0000; neighbours 12 Ir at 2.68 Å
Ir ×3 at 0.0000 0.5000 0.5000; neighbours 8 Ir at 2.68 Å, 4 Fe at 2.68 Å
Volume 54.4 Å³ per formula unit, formation energy -19 kJ/mol
Same arrangement of atoms: Pu3In, Nd3Dy, Sr3Zn, K3U

### FeIr
Space group R-3m (No. 166), 6 atoms in the conventional cell
Cell: a = 2.678 Å, c = 12.720 Å
Fe ×3 at 0.6667 0.3333 0.3333; neighbours 6 Ir at 2.62 Å, 6 Fe at 2.68 Å
Ir ×3 at 0.3333 0.6667 0.1667; neighbours 6 Fe at 2.62 Å, 6 Ir at 2.68 Å
Volume 26.3 Å³ per formula unit, formation energy -9 kJ/mol
Same arrangement of atoms: PdAu, PdCu, MnNi, SrCa

### Li5Fe2Ir2O10
Space group C2 (No. 5), 38 atoms in the conventional cell
Cell: a = 5.068 Å, b = 14.947 Å, c = 5.062 Å, β = 108.97 °
Li ×2 at 0.5000 0.8017 0.0000; neighbours 6 O at 2.06–2.10 Å
Li ×2 at 0.5000 0.5032 0.5000; neighbours 6 O at 2.10–2.13 Å
Li ×2 at 0.5000 0.9059 0.5000; neighbours 6 O at 2.09–2.27 Å
Li ×2 at 0.0000 0.7954 0.5000; neighbours 6 O at 2.04–2.22 Å
Li ×2 at 0.5000 0.7001 0.5000; neighbours 6 O at 2.16–2.19 Å
Fe ×2 at 0.5000 0.6033 0.0000; neighbours 6 O at 1.98–2.09 Å
Fe ×2 at 0.5000 0.9983 0.0000; neighbours 6 O at 2.00–2.05 Å
Ir ×2 at 0.0000 0.6983 0.0000; neighbours 6 O at 1.93–2.02 Å
Ir ×2 at 0.0000 0.8987 0.0000; neighbours 6 O at 1.98–2.02 Å
O ×4 at 0.2482 0.9039 0.7692; neighbours 1 Ir at 1.98 Å, 1 Fe at 2.00 Å, 4 Li at 2.09–2.22 Å
O ×4 at 0.7746 0.7979 0.7674; neighbours 2 Ir at 2.01 Å, 4 Li at 2.04–2.27 Å
O ×4 at 0.2495 0.6995 0.7810; neighbours 1 Ir at 1.93 Å, 1 Fe at 2.00 Å, 3 Li at 2.06–2.19 Å
O ×4 at 0.7551 0.5999 0.7756; neighbours 2 Fe at 1.98–2.05 Å, 1 Ir at 2.02 Å, 2 Li at 2.13–2.16 Å
O ×4 at 0.7658 0.9965 0.7742; neighbours 1 Ir at 1.99 Å, 2 Fe at 2.03–2.09 Å, 2 Li at 2.09 Å
Volume 181.3 Å³ per formula unit, formation energy -2903 kJ/mol

### Li3FeIrO5
Space group P-1 (No. 2), 20 atoms in the conventional cell
Cell: a = 5.127 Å, b = 5.889 Å, c = 6.548 Å, α = 104.93 °, β = 97.35 °, γ = 107.36 °
Li ×2 at 0.3824 0.3057 0.3111; neighbours 6 O at 2.00–2.33 Å
Li ×2 at 0.1911 0.9016 0.9042; neighbours 6 O at 2.02–2.19 Å
Li ×1 at 0.0000 0.5000 0.5000; neighbours 6 O at 2.01–2.16 Å
Li ×1 at 0.0000 0.0000 0.5000; neighbours 6 O at 2.03–2.13 Å
Fe ×2 at 0.1932 0.3845 0.8827; neighbours 6 O at 1.94–2.11 Å
Ir ×2 at 0.5905 0.1795 0.6807; neighbours 6 O at 2.00–2.06 Å, 1 Ir at 2.57 Å
O ×2 at 0.1026 0.9431 0.2010; neighbours 1 Fe at 1.95 Å, 4 Li at 2.02–2.11 Å, 1 Ir at 2.06 Å
O ×2 at 0.8846 0.5230 0.8033; neighbours 1 Ir at 2.01 Å, 2 Fe at 2.05–2.11 Å, 3 Li at 2.10–2.18 Å
O ×2 at 0.7041 0.1584 0.3953; neighbours 2 Ir at 2.00 Å, 4 Li at 2.01–2.16 Å
O ×2 at 0.4916 0.7416 0.0235; neighbours 1 Ir at 2.00 Å, 2 Fe at 2.06–2.08 Å, 3 Li at 2.13–2.33 Å
O ×2 at 0.3046 0.3442 0.6076; neighbours 1 Fe at 1.94 Å, 4 Li at 2.00–2.16 Å, 1 Ir at 2.06 Å
Volume 88.9 Å³ per formula unit, formation energy -1641 kJ/mol

### Fe2IrN3
Space group Cmc2_1 (No. 36), 24 atoms in the conventional cell
Cell: a = 9.046 Å, b = 5.471 Å, c = 4.868 Å
Fe ×8 at 0.1869 0.1659 0.9944; neighbours 4 N at 1.84–1.86 Å
Ir ×4 at 0.5000 0.1046 0.9874; neighbours 4 N at 1.96–2.03 Å
N ×8 at 0.1564 0.1506 0.3688; neighbours 3 Fe at 1.84–1.86 Å, 1 Ir at 2.03 Å
N ×4 at 0.5000 0.2397 0.3742; neighbours 2 Fe at 1.86 Å, 2 Ir at 1.96–2.02 Å
Volume 60.2 Å³ per formula unit, formation energy 217 kJ/mol

### Sr2FeIrO6
Space group P-1 (No. 2), 10 atoms in the conventional cell
Cell: a = 5.514 Å, b = 5.519 Å, c = 5.519 Å, α = 60.14 °, β = 60.59 °, γ = 60.34 °
Sr ×2 at 0.2486 0.2495 0.2516; neighbours 12 O at 2.53–3.04 Å
Fe ×1 at 0.5000 0.5000 0.5000; neighbours 6 O at 1.98 Å
Ir ×1 at 0.0000 0.0000 0.0000; neighbours 6 O at 1.95 Å
O ×2 at 0.7663 0.2177 0.2771; neighbours 1 Ir at 1.95 Å, 1 Fe at 1.99 Å, 4 Sr at 2.60–2.94 Å
O ×2 at 0.2949 0.7590 0.2004; neighbours 1 Ir at 1.95 Å, 1 Fe at 1.98 Å, 4 Sr at 2.53–3.04 Å
O ×2 at 0.2116 0.2834 0.7337; neighbours 1 Ir at 1.95 Å, 1 Fe at 1.99 Å, 4 Sr at 2.57–2.97 Å
Volume 119.7 Å³ per formula unit, formation energy -2022 kJ/mol